Crystal structures (computed, from a machine-learned potential, ±0.05 eV per atom)

TiCoGe2
Space group Pbam (No. 55), 48 atoms in the conventional cell
Cell: a = 8.834 Å, b = 9.874 Å, c = 7.688 Å
Ti ×8 at 0.3307 0.5468 0.2390; neighbours 8 Ge at 2.61–2.84 Å, 4 Co at 2.91–3.07 Å, 4 Ti at 3.13–3.67 Å
Ti ×4 at 0.3348 0.8187 0.0000; neighbours 7 Ge at 2.61–2.82 Å, 6 Co at 2.95–3.06 Å, 4 Ti at 3.25 Å
Co ×8 at 0.0932 0.7502 0.2505; neighbours 6 Ge at 2.35–2.50 Å, 1 Co at 2.60 Å, 5 Ti at 2.91–3.07 Å
Co ×4 at 0.5000 0.0000 0.2465; neighbours 6 Ge at 2.40–2.46 Å, 2 Co at 2.60 Å, 4 Ti at 2.96–2.99 Å
Ge ×8 at 0.3396 0.8175 0.3398; neighbours 3 Co at 2.38–2.44 Å, 1 Ge at 2.46 Å, 3 Ti at 2.61–2.83 Å
Ge ×4 at 0.0412 0.8798 0.0000; neighbours 2 Co at 2.36 Å, 2 Ge at 2.48–2.87 Å, 6 Ti at 2.66–2.72 Å
Ge ×4 at 0.0425 0.8807 0.5000; neighbours 2 Co at 2.35 Å, 1 Ge at 2.47 Å, 4 Ti at 2.82 Å
Ge ×4 at 0.1302 0.6000 0.0000; neighbours 4 Co at 2.43–2.45 Å, 5 Ti at 2.61–2.82 Å, 1 Ge at 2.87 Å
Ge ×4 at 0.1351 0.5929 0.5000; neighbours 4 Co at 2.46–2.50 Å, 2 Ti at 2.69 Å
Volume 55.9 Å³ per formula unit, formation energy -2.02 eV per formula unit

TiCo6Ge6
Space group P6/mmm (No. 191), 13 atoms in the conventional cell
Cell: a = 5.011 Å, c = 7.665 Å
Ti ×1 at 0.0000 0.0000 0.0000; neighbours 8 Ge at 2.57–2.89 Å, 12 Co at 3.15 Å
Co ×6 at 0.5000 0.5000 0.7509; neighbours 6 Ge at 2.40–2.59 Å, 4 Co at 2.51 Å, 2 Ti at 3.15 Å
Ge ×2 at 0.6667 0.3333 0.0000; neighbours 6 Co at 2.40 Å, 3 Ti at 2.89 Å
Ge ×2 at 0.6667 0.3333 0.5000; neighbours 6 Co at 2.41 Å
Ge ×2 at 0.0000 0.0000 0.6653; neighbours 1 Ge at 2.53 Å, 1 Ti at 2.57 Å, 6 Co at 2.59 Å
Volume 166.7 Å³ per formula unit, formation energy -3.97 eV per formula unit
Same arrangement of atoms: NbFe6Ge6, TmMn6Ge6, HoMn6Ge6, TbCo6Ge6

TmCoGe2
Space group Cmcm (No. 63), 16 atoms in the conventional cell
Cell: a = 4.046 Å, b = 16.658 Å, c = 4.053 Å
Tm ×4 at 0.0000 0.6110 0.7500; neighbours 10 Ge at 3.07–3.28 Å, 5 Co at 3.07–3.51 Å, 6 Tm at 4.05–4.22 Å
Co ×4 at 0.0000 0.8219 0.7500; neighbours 5 Ge at 2.24–2.35 Å, 5 Tm at 3.07–3.51 Å
Ge ×4 at 0.0000 0.9563 0.7500; neighbours 1 Co at 2.24 Å, 2 Ge at 2.49 Å, 6 Tm at 3.08–3.28 Å
Ge ×4 at 0.5000 0.7496 0.7500; neighbours 4 Co at 2.35 Å, 4 Ge at 2.86 Å, 4 Tm at 3.07 Å
Volume 68.3 Å³ per formula unit, formation energy -2.63 eV per formula unit

Tm2CoGe4
Space group Amm2 (No. 38), 14 atoms in the conventional cell
Cell: a = 4.006 Å, b = 4.075 Å, c = 15.655 Å
Tm ×2 at 0.0000 0.5000 0.3930; neighbours 10 Ge at 2.91–3.10 Å, 1 Co at 3.22 Å, 6 Tm at 3.85–4.07 Å
Tm ×2 at 0.5000 0.0000 0.1032; neighbours 10 Ge at 3.01–3.30 Å, 4 Co at 3.15 Å, 6 Tm at 3.85–4.07 Å
Co ×2 at 0.0000 0.5000 0.1873; neighbours 5 Ge at 2.27–2.32 Å, 5 Tm at 3.15–3.22 Å
Ge ×2 at 0.0000 0.0000 0.2581; neighbours 2 Co at 2.32 Å, 4 Ge at 2.86 Å, 4 Tm at 2.93–3.15 Å
Ge ×2 at 0.5000 0.5000 0.2580; neighbours 2 Co at 2.29 Å, 4 Ge at 2.86 Å, 4 Tm at 2.91–3.17 Å
Ge ×2 at 0.0000 0.5000 0.0420; neighbours 1 Co at 2.27 Å, 2 Ge at 2.59 Å, 6 Tm at 3.01–3.10 Å
Ge ×2 at 0.5000 0.0000 0.4375; neighbours 2 Ge at 2.59 Å, 6 Tm at 2.94–3.30 Å
Volume 127.8 Å³ per formula unit, formation energy -4.77 eV per formula unit

Tm5Co4Ge10
Space group P4/mbm (No. 127), 38 atoms in the conventional cell
Cell: a = 12.566 Å, c = 4.129 Å
Tm ×2 at 0.0000 0.0000 0.0000; neighbours 12 Ge at 2.92–3.18 Å, 4 Co at 3.09 Å, 2 Tm at 4.13 Å
Tm ×4 at 0.6771 0.1771 0.5000; neighbours 8 Ge at 2.82–2.96 Å, 4 Co at 2.98 Å, 5 Tm at 3.71–4.13 Å
Tm ×4 at 0.8892 0.3892 0.5000; neighbours 10 Ge at 3.11–3.20 Å, 4 Co at 3.24 Å, 6 Tm at 3.71–4.13 Å
Co ×8 at 0.0255 0.2447 0.0000; neighbours 5 Ge at 2.31–2.46 Å, 5 Tm at 2.98–3.24 Å
Ge ×4 at 0.5694 0.0694 0.0000; neighbours 2 Co at 2.40 Å, 1 Ge at 2.47 Å, 6 Tm at 2.82–3.11 Å
Ge ×8 at 0.1997 0.1555 0.0000; neighbours 2 Co at 2.34–2.46 Å, 1 Ge at 2.57 Å, 5 Tm at 2.96–3.20 Å
Ge ×8 at 0.0047 0.1646 0.5000; neighbours 2 Co at 2.31 Å, 4 Tm at 2.92–3.17 Å
Volume 326.0 Å³ per formula unit, formation energy -13.51 eV per formula unit
Same arrangement of atoms: Tm5Ir4Si10, Y5Ir4Si10, Sc5Co4Si10, Dy5Ir4Si10

Tm2CoGe2
Space group C2/m (No. 12), 20 atoms in the conventional cell
Cell: a = 10.241 Å, b = 4.144 Å, c = 9.973 Å, β = 117.57 °
Tm ×4 at 0.6876 0.5000 0.6128; neighbours 6 Ge at 2.87–3.01 Å, 2 Co at 3.03 Å, 9 Tm at 3.44–4.14 Å
Tm ×4 at 0.0061 0.0000 0.8322; neighbours 7 Ge at 2.88–3.16 Å, 4 Co at 2.96–3.09 Å, 7 Tm at 3.41–4.14 Å
Co ×4 at 0.2749 0.0000 0.1501; neighbours 4 Ge at 2.37–2.56 Å, 6 Tm at 2.96–3.09 Å
Ge ×4 at 0.9841 0.5000 0.6222; neighbours 1 Co at 2.46 Å, 1 Ge at 2.60 Å, 7 Tm at 2.88–3.01 Å
Ge ×4 at 0.8481 0.5000 0.9374; neighbours 3 Co at 2.37–2.56 Å, 1 Ge at 2.77 Å, 6 Tm at 2.87–3.16 Å
Volume 93.8 Å³ per formula unit, formation energy -4.23 eV per formula unit


Crystal structures (±0.07 eV per atom)

### U2Co3Ge
Space group P6_3/mmc (No. 194), 12 atoms in the conventional cell
Cell: a = 5.186 Å, c = 7.614 Å
U ×4 at 0.6667 0.3333 0.5725; neighbours 10 U at 2.70–4.84 Å, 9 Co at 2.86–2.92 Å, 3 Ge at 3.04 Å
Co ×6 at 0.1704 0.3409 0.7500; neighbours 2 Ge at 2.44 Å, 4 Co at 2.53–2.65 Å, 6 U at 2.86–2.92 Å
Ge ×2 at 0.0000 0.0000 0.0000; neighbours 6 Co at 2.44 Å, 6 U at 3.04 Å
Volume 88.7 Å³ per formula unit, formation energy -2.61 eV per formula unit

---

### UCoGe
Space group P6_3/mmc (No. 194), 6 atoms in the conventional cell
Cell: a = 4.180 Å, c = 6.945 Å
U ×2 at 0.0000 0.0000 0.5000; neighbours 6 Co at 2.97 Å, 6 Ge at 2.97 Å, 8 U at 3.47–4.18 Å
Co ×2 at 0.3333 0.6667 0.2500; neighbours 3 Ge at 2.41 Å, 6 U at 2.97 Å
Ge ×2 at 0.6667 0.3333 0.2500; neighbours 3 Co at 2.41 Å, 6 U at 2.97 Å
Volume 52.5 Å³ per formula unit, formation energy -1.47 eV per formula unit

---

### U3Co4Ge7
Space group I4/mmm (No. 139), 28 atoms in the conventional cell
Cell: a = 4.094 Å, c = 27.352 Å
U ×4 at 0.5000 0.5000 0.1709; neighbours 8 Co at 2.98–3.24 Å, 9 Ge at 3.02–3.45 Å, 4 U at 4.09 Å
U ×2 at 0.0000 0.0000 0.0000; neighbours 12 Ge at 2.90–3.00 Å, 2 Co at 3.21 Å, 4 U at 4.09 Å
Co ×4 at 0.5000 0.0000 0.2500; neighbours 4 Ge at 2.42 Å, 4 Co at 2.90 Å, 4 U at 2.98 Å
Co ×4 at 0.5000 0.5000 0.3825; neighbours 5 Ge at 2.28–2.33 Å, 5 U at 3.21–3.24 Å
Ge ×8 at 0.5000 0.0000 0.0804; neighbours 2 Co at 2.28 Å, 4 U at 3.00–3.21 Å
Ge ×4 at 0.5000 0.5000 0.2972; neighbours 5 Co at 2.33–2.42 Å, 5 U at 3.02–3.45 Å
Ge ×2 at 0.0000 0.0000 0.5000; neighbours 4 U at 2.90 Å
Volume 229.3 Å³ per formula unit, formation energy -7.01 eV per formula unit

---

### YCo4Ge
Space group Cmmm (No. 65), 12 atoms in the conventional cell
Cell: a = 4.951 Å, b = 8.579 Å, c = 3.985 Å
Y ×2 at 0.5000 0.0000 0.0000; neighbours 14 Co at 2.82–3.18 Å, 4 Ge at 3.18 Å, 2 Y at 3.99 Å
Co ×4 at 0.5000 0.3282 0.0000; neighbours 7 Co at 2.44–2.95 Å, 2 Ge at 2.48 Å, 3 Y at 2.82–2.88 Å
Co ×4 at 0.2500 0.2500 0.5000; neighbours 6 Co at 2.44–2.48 Å, 2 Ge at 2.48 Å, 4 Y at 3.18 Å
Ge ×2 at 0.5000 0.5000 0.5000; neighbours 8 Co at 2.48 Å, 4 Y at 3.18 Å
Volume 84.6 Å³ per formula unit, formation energy -1.68 eV per formula unit

---

### Y2CoGe6
Space group Amm2 (No. 38), 18 atoms in the conventional cell
Cell: a = 4.022 Å, b = 3.946 Å, c = 21.368 Å
Y ×2 at 0.5000 0.5000 0.7225; neighbours 10 Ge at 2.95–3.19 Å, 6 Y at 3.95–4.02 Å
Y ×2 at 0.5000 0.0000 0.8863; neighbours 10 Ge at 3.00–3.30 Å, 4 Co at 3.09 Å, 6 Y at 3.95–4.02 Å
Co ×2 at 0.0000 0.5000 0.9451; neighbours 5 Ge at 2.28–2.33 Å, 4 Y at 3.09 Å
Ge ×2 at 0.5000 0.0000 0.5005; neighbours 2 Co at 2.33 Å, 5 Ge at 2.48–2.82 Å, 2 Y at 3.14 Å
Ge ×2 at 0.5000 0.0000 0.6166; neighbours 5 Ge at 2.48–2.82 Å, 2 Y at 3.00 Å
Ge ×2 at 0.0000 0.5000 0.5014; neighbours 2 Co at 2.31 Å, 5 Ge at 2.49–2.82 Å, 2 Y at 3.18 Å
Ge ×2 at 0.0000 0.5000 0.6181; neighbours 5 Ge at 2.49–2.82 Å, 2 Y at 3.00 Å
Ge ×2 at 0.0000 0.5000 0.8384; neighbours 1 Co at 2.28 Å, 2 Ge at 2.54 Å, 6 Y at 3.00–3.19 Å
Ge ×2 at 0.0000 0.0000 0.7639; neighbours 2 Ge at 2.54 Å, 6 Y at 2.95–3.30 Å
Volume 169.6 Å³ per formula unit, formation energy -4.75 eV per formula unit

---

### YCoGe2
Space group Cmcm (No. 63), 16 atoms in the conventional cell
Cell: a = 4.105 Å, b = 16.559 Å, c = 4.098 Å
Y ×4 at 0.5000 0.1097 0.7500; neighbours 10 Ge at 3.10–3.27 Å, 5 Co at 3.13–3.48 Å, 6 Y at 4.10–4.17 Å
Co ×4 at 0.5000 0.3200 0.7500; neighbours 5 Ge at 2.25–2.36 Å, 5 Y at 3.13–3.48 Å
Ge ×4 at 0.5000 0.4557 0.7500; neighbours 1 Co at 2.25 Å, 2 Ge at 2.52 Å, 6 Y at 3.10–3.27 Å
Ge ×4 at 0.0000 0.2496 0.7500; neighbours 4 Co at 2.35 Å, 4 Y at 3.10 Å
Volume 69.7 Å³ per formula unit, formation energy -2.81 eV per formula unit

---

### Y5Co4Ge10
Space group P4/mbm (No. 127), 38 atoms in the conventional cell
Cell: a = 12.684 Å, c = 4.160 Å
Y ×4 at 0.6106 0.1106 0.5000; neighbours 10 Ge at 3.13–3.23 Å, 4 Co at 3.27 Å, 6 Y at 3.76–4.16 Å
Y ×4 at 0.1778 0.6778 0.5000; neighbours 8 Ge at 2.85–2.99 Å, 4 Co at 3.01 Å, 5 Y at 3.76–4.16 Å
Y ×2 at 0.0000 0.0000 0.0000; neighbours 12 Ge at 2.96–3.20 Å, 4 Co at 3.11 Å, 2 Y at 4.16 Å
Co ×8 at 0.2442 0.0255 0.0000; neighbours 5 Ge at 2.32–2.48 Å, 5 Y at 3.01–3.27 Å
Ge ×4 at 0.0695 0.5695 0.0000; neighbours 2 Co at 2.43 Å, 1 Ge at 2.49 Å, 6 Y at 2.85–3.13 Å
Ge ×8 at 0.1546 0.1994 0.0000; neighbours 2 Co at 2.35–2.48 Å, 1 Ge at 2.62 Å, 5 Y at 2.99–3.23 Å
Ge ×8 at 0.1659 0.0037 0.5000; neighbours 2 Co at 2.32 Å, 4 Y at 2.96–3.18 Å
Volume 334.6 Å³ per formula unit, formation energy -13.83 eV per formula unit

---

### YbCoGe2
Space group Cmcm (No. 63), 16 atoms in the conventional cell
Cell: a = 4.133 Å, b = 16.753 Å, c = 4.047 Å
Yb ×4 at 0.0000 0.1088 0.2500; neighbours 10 Ge at 3.09–3.29 Å, 5 Co at 3.12–3.55 Å, 6 Yb at 4.05–4.17 Å
Co ×4 at 0.0000 0.3208 0.2500; neighbours 5 Ge at 2.26–2.38 Å, 5 Yb at 3.12–3.55 Å
Ge ×4 at 0.0000 0.4559 0.2500; neighbours 1 Co at 2.26 Å, 2 Ge at 2.51 Å, 6 Yb at 3.09–3.29 Å
Ge ×4 at 0.5000 0.2507 0.2500; neighbours 4 Co at 2.35–2.38 Å, 4 Yb at 3.10–3.15 Å
Volume 70.1 Å³ per formula unit, formation energy -2.13 eV per formula unit